Crystal structures (computed, ±0.03 eV per atom)

### MoW3Te2Se2S4
Space group P3m1 (No. 156), 12 atoms in the conventional cell
Cell: a = 3.266 Å, c = 35.282 Å
Te ×1 at 0.6667 0.3333 0.4101; neighbours 3 W at 2.68 Å, 6 Te at 3.27 Å
Te ×1 at 0.6667 0.3333 0.5182; neighbours 3 W at 2.68 Å, 6 Te at 3.27 Å
Mo ×1 at 0.3333 0.6667 0.1041; neighbours 6 S at 2.43 Å
W ×1 at 0.3333 0.6667 0.4642; neighbours 6 Te at 2.68 Å, 6 W at 3.27 Å
W ×1 at 0.6667 0.3333 0.2757; neighbours 6 S at 2.43 Å
W ×1 at 0.6667 0.3333 0.6591; neighbours 6 Se at 2.52 Å
Se ×1 at 0.3333 0.6667 0.7065; neighbours 3 W at 2.52 Å
Se ×1 at 0.3333 0.6667 0.6115; neighbours 3 W at 2.52 Å
S ×1 at 0.3333 0.6667 0.3191; neighbours 3 W at 2.43 Å
S ×1 at 0.6667 0.3333 0.0608; neighbours 3 Mo at 2.43 Å
S ×1 at 0.6667 0.3333 0.1473; neighbours 3 Mo at 2.43 Å
S ×1 at 0.3333 0.6667 0.2323; neighbours 3 W at 2.43 Å
Volume 325.9 Å³ per formula unit, formation energy −6.95 eV per formula unit

---

### Mo3WTe4Se2S2
Space group P3m1 (No. 156), 12 atoms in the conventional cell
Cell: a = 3.356 Å, c = 35.637 Å
Te ×1 at 0.6667 0.3333 0.3433; neighbours 3 Mo at 2.69 Å
Te ×1 at 0.0000 0.0000 0.0383; neighbours 3 Mo at 2.69 Å
Te ×1 at 0.0000 0.0000 0.1428; neighbours 3 Mo at 2.69 Å
Te ×1 at 0.6667 0.3333 0.2387; neighbours 3 Mo at 2.69 Å
Mo ×1 at 0.6667 0.3333 0.0905; neighbours 6 Te at 2.69 Å, 6 Mo at 3.36 Å
Mo ×1 at 0.6667 0.3333 0.4740; neighbours 6 S at 2.45 Å
Mo ×1 at 0.0000 0.0000 0.2910; neighbours 6 Te at 2.69 Å, 6 Mo at 3.36 Å
W ×1 at 0.0000 0.0000 0.6474; neighbours 6 Se at 2.54 Å
Se ×1 at 0.6667 0.3333 0.6935; neighbours 3 W at 2.54 Å
Se ×1 at 0.6667 0.3333 0.6012; neighbours 3 W at 2.54 Å
S ×1 at 0.0000 0.0000 0.4319; neighbours 3 Mo at 2.45 Å
S ×1 at 0.0000 0.0000 0.5161; neighbours 3 Mo at 2.45 Å
Volume 347.6 Å³ per formula unit, formation energy −5.86 eV per formula unit

---

### MoW2Te2Se2S2
Space group P3m1 (No. 156), 9 atoms in the conventional cell
Cell: a = 3.311 Å, c = 28.354 Å
Te ×1 at 0.3333 0.6667 0.5079; neighbours 3 W at 2.69 Å, 6 Te at 3.31 Å
Te ×1 at 0.3333 0.6667 0.6411; neighbours 3 W at 2.68 Å, 6 Te at 3.31 Å
Mo ×1 at 0.3333 0.6667 0.3429; neighbours 6 S at 2.44 Å
W ×1 at 0.0000 0.0000 0.1235; neighbours 6 Se at 2.53 Å
W ×1 at 0.0000 0.0000 0.5746; neighbours 6 Te at 2.68 Å, 6 W at 3.31 Å
Se ×1 at 0.3333 0.6667 0.0651; neighbours 3 W at 2.53 Å
Se ×1 at 0.3333 0.6667 0.1821; neighbours 3 W at 2.53 Å
S ×1 at 0.0000 0.0000 0.3962; neighbours 3 Mo at 2.44 Å
S ×1 at 0.0000 0.0000 0.2895; neighbours 3 Mo at 2.44 Å
Volume 269.3 Å³ per formula unit, formation energy −4.42 eV per formula unit

---

### MoWTeSeS2
Space group P3m1 (No. 156), 12 atoms in the conventional cell
Cell: a = 3.262 Å, c = 35.270 Å
Te ×1 at 0.3333 0.6667 0.3408; neighbours 3 Mo at 2.68 Å, 6 Te at 3.26 Å
Te ×1 at 0.3333 0.6667 0.2329; neighbours 3 Mo at 2.68 Å, 6 Te at 3.26 Å
Mo ×1 at 0.3333 0.6667 0.0922; neighbours 6 Se at 2.52 Å
Mo ×1 at 0.6667 0.3333 0.2869; neighbours 6 Te at 2.68 Å, 6 Mo at 3.26 Å
W ×1 at 0.3333 0.6667 0.4756; neighbours 6 S at 2.43 Å
W ×1 at 0.6667 0.3333 0.6482; neighbours 6 S at 2.43 Å
Se ×1 at 0.6667 0.3333 0.0449; neighbours 3 Mo at 2.52 Å
Se ×1 at 0.6667 0.3333 0.1397; neighbours 3 Mo at 2.52 Å
S ×1 at 0.3333 0.6667 0.6916; neighbours 3 W at 2.43 Å
S ×1 at 0.6667 0.3333 0.4322; neighbours 3 W at 2.43 Å
S ×1 at 0.6667 0.3333 0.5191; neighbours 3 W at 2.43 Å
S ×1 at 0.3333 0.6667 0.6047; neighbours 3 W at 2.43 Å
Volume 162.5 Å³ per formula unit, formation energy −3.89 eV per formula unit